Reactions of solids, 0 K (computed, machine-learned potential)

Re2O7 + Tl2O → 2 TlReO4
Formation energies (kJ/mol): Re2O7 -1287; Tl2O -163; TlReO4 -863.
ΔE = 2×(-863) − 1×(-1287) − 1×(-163) = -276 ± 19 kJ/mol

Sb2S3 + 3 Rb2S → 2 Rb3SbS3
Formation energies (kJ/mol): Sb2S3 -147; Rb2S -351; Rb3SbS3 -777.
ΔE = 2×(-777) − 1×(-147) − 3×(-351) = -354 ± 30 kJ/mol

4 CeO2 + ZrO2 → Ce4ZrO10
Formation energies (kJ/mol): CeO2 -1103.4; ZrO2 -1099.8; Ce4ZrO10 -5476.6.
ΔE = 1×(-5476.6) − 4×(-1103.4) − 1×(-1099.8) ≈ 37 ± 20 kJ/mol

---

Mixtures of solids and their lowest-energy products at 0 K

3 Re2O7 + 14 Ga ⟶ 6 Re + 7 Ga2O3   −916 ± 18 kcal/mol
ScI3 + Pd: no products of lower energy found
AsF3 + Nd ⟶ As + NdF3   −198 ± 2 kcal/mol
AgI + Rh: no products of lower energy found

---

Relaxed crystal structures (±5 kJ/mol per atom)

### ReO3
Space group Pm-3m (No. 221), 4 atoms in the conventional cell
Cell: a = 3.739 Å
Re ×1; neighbours 6 O at 1.87 Å
O ×3; neighbours 2 Re at 1.87 Å
Volume 52.3 Å³ per formula unit, formation energy -608 kJ/mol

### YTc2Cl8O9
Space group P2_1 (No. 4), 40 atoms in the conventional cell
Cell: a = 6.427 Å, b = 10.466 Å, c = 12.396 Å, β = 95.94 °
Y ×2; neighbours 4 O at 2.04–2.79 Å, 5 Cl at 2.77–3.50 Å
Tc ×2; neighbours 1 Tc at 2.15 Å, 4 Cl at 2.25–2.42 Å
Tc ×2; neighbours 1 Tc at 2.15 Å, 4 Cl at 2.26–2.40 Å
Cl ×2; neighbours 1 Tc at 2.25 Å
Cl ×2; neighbours 1 Tc at 2.36 Å, 1 Y at 2.85 Å
Cl ×2; neighbours 1 O at 1.61 Å, 1 Tc at 2.42 Å, 1 Y at 3.45 Å
Cl ×2; neighbours 1 Tc at 2.25 Å
Cl ×2; neighbours 1 Tc at 2.33 Å, 1 Y at 2.77 Å
Cl ×2; neighbours 1 O at 1.61 Å, 1 Tc at 2.40 Å, 1 Y at 3.50 Å
Cl ×2; neighbours 1 Tc at 2.36 Å, 1 Y at 2.88 Å
Cl ×2; neighbours 1 Tc at 2.26 Å
O ×2; neighbours 1 O at 1.21 Å
O ×2; neighbours 1 Cl at 1.61 Å, 1 Y at 2.20 Å
O ×2; neighbours 1 Cl at 1.61 Å, 1 Y at 2.18 Å
O ×2; neighbours 1 O at 1.21 Å
O ×2; neighbours 1 O at 1.20 Å, 1 Y at 2.79 Å
O ×2; neighbours 1 O at 1.20 Å
O ×2; neighbours 1 O at 1.46 Å, 1 Y at 2.04 Å
O ×2; neighbours 2 O at 1.26–1.46 Å
O ×2; neighbours 1 O at 1.26 Å
Volume 414.7 Å³ per formula unit, formation energy -1231 kJ/mol

### MgBi2O4
Space group P1 (No. 1), 7 atoms in the conventional cell
Cell: a = 3.610 Å, b = 5.809 Å, c = 5.914 Å, α = 61.38 °, β = 84.42 °, γ = 75.11 °
Mg ×1; neighbours 5 O at 2.02–2.23 Å
Bi ×1; neighbours 5 O at 2.10–2.78 Å
Bi ×1; neighbours 5 O at 2.11–2.90 Å
O ×1; neighbours 1 Mg at 2.03 Å, 3 Bi at 2.12–2.90 Å
O ×1; neighbours 1 Mg at 2.02 Å, 2 Bi at 2.19–2.23 Å
O ×1; neighbours 1 Mg at 2.05 Å, 3 Bi at 2.10–2.50 Å
O ×1; neighbours 2 Mg at 2.11–2.23 Å, 2 Bi at 2.11–2.78 Å
Volume 105.2 Å³ per formula unit, formation energy -1054 kJ/mol

### NdBN2
Space group R-3c (No. 167), 72 atoms in the conventional cell
Cell: a = 12.023 Å, c = 6.892 Å
Nd ×18; neighbours 7 N at 2.48–2.64 Å
B ×18; neighbours 3 N at 1.46 Å
N ×18; neighbours 2 B at 1.46 Å, 2 Nd at 2.48 Å
N ×18; neighbours 1 B at 1.47 Å, 5 Nd at 2.50–2.64 Å
Volume 47.9 Å³ per formula unit, formation energy -574 kJ/mol

### La12C6I17
Space group C2/c (No. 15), 140 atoms in the conventional cell
Cell: a = 19.893 Å, b = 12.608 Å, c = 19.272 Å, β = 90.33 °
La ×8; neighbours 4 C at 2.74–2.84 Å, 4 I at 3.30–3.36 Å
La ×8; neighbours 1 C at 2.34 Å, 5 I at 3.19–3.30 Å
La ×8; neighbours 3 C at 2.39–2.75 Å, 4 I at 3.22–3.36 Å
La ×8; neighbours 2 C at 2.61–2.63 Å, 5 I at 3.08–3.72 Å
La ×8; neighbours 4 C at 2.68–2.85 Å, 4 I at 3.19–3.64 Å
La ×8; neighbours 1 C at 2.35 Å, 5 I at 3.15–3.30 Å
C ×8; neighbours 1 C at 1.40 Å, 5 La at 2.39–2.84 Å
C ×8; neighbours 1 C at 1.39 Å, 5 La at 2.34–2.81 Å
C ×8; neighbours 1 C at 1.40 Å, 5 La at 2.35–2.85 Å
I ×8; neighbours 3 La at 3.19–3.27 Å
I ×8; neighbours 3 La at 3.19–3.34 Å
I ×8; neighbours 2 La at 3.08–3.30 Å
I ×8; neighbours 3 La at 3.18–3.32 Å
I ×8; neighbours 3 La at 3.22–3.35 Å
I ×8; neighbours 3 La at 3.15–3.30 Å
I ×8; neighbours 4 La at 3.27–3.72 Å
I ×8; neighbours 4 La at 3.20–3.36 Å
I ×4; neighbours 4 La at 3.15–3.64 Å
Volume 1208.4 Å³ per formula unit, formation energy -4641 kJ/mol

### CaAg2In
Space group Fm-3m (No. 225), 16 atoms in the conventional cell
Cell: a = 6.949 Å
Ca ×4; neighbours 8 Ag at 3.01 Å, 6 In at 3.47 Å
In ×4; neighbours 8 Ag at 3.01 Å, 6 Ca at 3.47 Å
Ag ×8; neighbours 4 In at 3.01 Å, 4 Ca at 3.01 Å, 6 Ag at 3.47 Å
Volume 83.9 Å³ per formula unit, formation energy -111 kJ/mol

---

Crystal structures of Re2O7 (±1.4 kcal/mol)

a) C2/c, 113.9 Å³ per formula unit, energy above the lowest 7.8 kcal/mol; a = 16.011 Å, b = 5.267 Å, c = 5.405 Å, β = 92.1 °
   Re: 6 O at 1.70–2.23 Å
   O: 1 to 2 Re at 1.70–2.23 Å

b) C2, 131.2 Å³ per formula unit, energy above the lowest 107.7 kcal/mol; a = 12.305 Å, b = 7.179 Å, c = 7.144 Å, β = 123.7 °
   Re: 6 O at 1.77–2.14 Å
   O: 0 to 2 Re at 1.77–2.14 Å

c) P2_12_12_1, 128.0 Å³ per formula unit, energy above the lowest 0.0 kcal/mol; a = 5.444 Å, b = 12.461 Å, c = 15.094 Å
   Re: 4 to 6 O at 1.69–2.15 Å
   O: 1 to 2 Re at 1.69–2.15 Å

d) Cmc2_1, 129.8 Å³ per formula unit, energy above the lowest 10.6 kcal/mol; a = 14.798 Å, b = 6.609 Å, c = 5.307 Å
   Re: 5 O at 1.69–2.43 Å
   O: 1 to 2 Re at 1.69–2.43 Å

---

Mixtures of solids and their lowest-energy products at 0 K

Re2O7 + 4 Nd2O3 -> 4 NdO2 + Nd4Re2O11   -84 ± 50 kJ/mol
ZnS + 2 Li -> Zn + Li2S   -245 ± 13 kJ/mol

---

3 ReO2 + 4 Sm = 3 Re + 2 Sm2O3   -549 ± 6 kcal/mol
RuCl3 + ZrCl4: no products of lower energy found
ZnS + La2S3: no products of lower energy found

---

Isostructural M4Re6O19, M = La, Ce, Pr and Nd, I23 (No. 197) (±0.03 eV per atom)

compound: La4Re6O19, Ce4Re6O19, Pr4Re6O19, Nd4Re6O19
a (Å): 9.006, 8.950, 8.931, 8.907
volume per formula unit (Å³): 365.3, 358.4, 356.2, 353.3
M–O distance (Å): 2.49, 2.45, 2.44, 2.42
formation energy (eV per formula unit): -70.05, -69.74, -68.99, -68.85

---

Relaxed crystal structures (±1.2 kcal/mol per atom)

### Re6P13
Space group R-3 (No. 148), 114 atoms in the conventional cell
Cell: a = 15.627 Å, c = 8.317 Å
Re ×18 at 0.8893 0.1996 0.0221; neighbours 6 P at 2.33–2.52 Å, 3 Re at 2.75–2.94 Å
Re ×18 at 0.7074 0.1879 0.0215; neighbours 6 P at 2.28–2.69 Å, 2 Re at 2.75–2.94 Å
P ×6 at 0.0000 0.0000 0.3681; neighbours 1 P at 2.19 Å, 3 Re at 2.69 Å
P ×18 at 0.9475 0.0896 0.0546; neighbours 2 P at 2.15 Å, 2 Re at 2.28–2.33 Å
P ×18 at 0.6143 0.0141 0.3932; neighbours 4 Re at 2.36–2.39 Å
P ×18 at 0.8118 0.0097 0.4120; neighbours 1 P at 2.24 Å, 3 Re at 2.37–2.43 Å
P ×18 at 0.8728 0.1355 0.7393; neighbours 2 P at 2.24–2.27 Å, 2 Re at 2.47–2.52 Å
Volume 293.2 Å³ per formula unit, formation energy −173 kcal/mol

---

### NdGd3
Space group Pm-3m (No. 221), 4 atoms in the conventional cell
Cell: a = 5.060 Å
Nd ×1 at 0.0000 0.0000 0.0000; neighbours 12 Gd at 3.58 Å
Gd ×3 at 0.0000 0.5000 0.5000; neighbours 8 Gd at 3.58 Å, 4 Nd at 3.58 Å
Volume 129.5 Å³ per formula unit, formation energy 3 kcal/mol
Same arrangement of atoms: Co3Al, Cd3P, KEu3, Na3Hf

---

### CoNbO4
Space group C2/m (No. 12), 24 atoms in the conventional cell
Cell: a = 12.064 Å, b = 3.787 Å, c = 6.423 Å, β = 107.87 °
Nb ×4 at 0.1046 0.0000 0.7348; neighbours 6 O at 1.78–2.28 Å
Co ×4 at 0.2949 0.5000 0.6719; neighbours 6 O at 1.86–1.93 Å
O ×4 at 0.4428 0.5000 0.6374; neighbours 2 Nb at 1.86–2.28 Å, 1 Co at 1.87 Å
O ×4 at 0.2363 0.5000 0.3608; neighbours 3 Co at 1.90–1.93 Å, 1 Nb at 2.19 Å
O ×4 at 0.1442 0.0000 0.0250; neighbours 1 Nb at 1.78 Å, 1 Co at 1.86 Å
O ×4 at 0.1412 0.5000 0.6955; neighbours 1 Co at 1.91 Å, 2 Nb at 1.98 Å
Volume 69.8 Å³ per formula unit, formation energy −297 kcal/mol

---

### CsSrCl3
Space group Pnma (No. 62), 20 atoms in the conventional cell
Cell: a = 7.954 Å, b = 11.117 Å, c = 7.770 Å
Cs ×4 at 0.9494 0.2500 0.0133; neighbours 9 Cl at 3.45–4.39 Å
Sr ×4 at 0.5000 0.0000 0.0000; neighbours 6 Cl at 2.84 Å
Cl ×8 at 0.7076 0.0387 0.2943; neighbours 2 Sr at 2.85 Å, 3 Cs at 3.46–3.84 Å
Cl ×4 at 0.0164 0.2500 0.5741; neighbours 2 Sr at 2.84 Å, 3 Cs at 3.45–4.39 Å
Volume 171.8 Å³ per formula unit, formation energy −308 kcal/mol

---

### Li9Co5Mn2O16
Space group Pm (No. 6), 32 atoms in the conventional cell
Cell: a = 4.875 Å, b = 2.823 Å, c = 18.874 Å, β = 94.42 °
Li ×1 at 0.1413 0.0000 0.8565; neighbours 6 O at 1.88–2.40 Å
Li ×1 at 0.3594 0.0000 0.6419; neighbours 6 O at 1.91–2.40 Å
Li ×1 at 0.6180 0.0000 0.3724; neighbours 6 O at 2.07–2.09 Å
Li ×1 at 0.8778 0.0000 0.1287; neighbours 6 O at 2.05–2.11 Å
Li ×1 at 0.6242 0.5000 0.8647; neighbours 6 O at 1.89–2.28 Å
Li ×1 at 0.8724 0.5000 0.6364; neighbours 6 O at 1.88–2.30 Å
Li ×1 at 0.1222 0.5000 0.3713; neighbours 6 O at 2.05–2.11 Å
Li ×1 at 0.3825 0.5000 0.1277; neighbours 6 O at 2.07–2.09 Å
Li ×1 at 0.2492 0.5000 0.7496; neighbours 6 O at 1.97–2.05 Å
Mn ×1 at 0.0087 0.5000 0.0009; neighbours 6 O at 1.89–1.96 Å
Mn ×1 at 0.9929 0.0000 0.4993; neighbours 6 O at 1.89–1.96 Å
Co ×1 at 0.4927 0.5000 0.4979; neighbours 6 O at 1.90–1.94 Å
Co ×1 at 0.7501 0.5000 0.2501; neighbours 6 O at 1.92 Å
Co ×1 at 0.5079 0.0000 0.0020; neighbours 6 O at 1.91–1.94 Å
Co ×1 at 0.7492 0.0000 0.7501; neighbours 6 O at 1.83–1.92 Å
Co ×1 at 0.2500 0.0000 0.2499; neighbours 6 O at 1.92 Å
O ×1 at 0.8243 0.0000 0.9480; neighbours 2 Mn at 1.91 Å, 1 Co at 1.91 Å, 3 Li at 2.28–2.40 Å
O ×1 at 0.0319 0.0000 0.6910; neighbours 1 Co at 1.84 Å, 5 Li at 1.88–2.04 Å
O ×1 at 0.3074 0.0000 0.4428; neighbours 1 Mn at 1.93 Å, 2 Co at 1.94 Å, 3 Li at 2.09–2.11 Å
O ×1 at 0.5677 0.0000 0.1960; neighbours 3 Co at 1.92 Å, 3 Li at 2.05–2.07 Å
O ×1 at 0.3253 0.5000 0.9488; neighbours 1 Mn at 1.89 Å, 2 Co at 1.91 Å, 3 Li at 2.24–2.36 Å
O ×1 at 0.5751 0.5000 0.6945; neighbours 4 Li at 1.88–1.98 Å, 2 Co at 1.92 Å
O ×1 at 0.8083 0.5000 0.4415; neighbours 1 Co at 1.94 Å, 2 Mn at 1.96 Å, 3 Li at 2.09 Å
O ×1 at 0.0672 0.5000 0.1960; neighbours 3 Co at 1.92 Å, 3 Li at 2.07 Å
O ×1 at 0.4669 0.0000 0.8089; neighbours 1 Co at 1.83 Å, 5 Li at 1.88–2.05 Å
O ×1 at 0.6747 0.0000 0.5505; neighbours 1 Mn at 1.89 Å, 2 Co at 1.90 Å, 3 Li at 2.30–2.40 Å
O ×1 at 0.9328 0.0000 0.3040; neighbours 3 Co at 1.92 Å, 3 Li at 2.07 Å
O ×1 at 0.1926 0.0000 0.0585; neighbours 1 Co at 1.94 Å, 2 Mn at 1.96 Å, 3 Li at 2.09 Å
O ×1 at 0.9236 0.5000 0.8058; neighbours 4 Li at 1.90–1.98 Å, 2 Co at 1.92 Å
O ×1 at 0.1785 0.5000 0.5530; neighbours 1 Co at 1.92 Å, 2 Mn at 1.92 Å, 3 Li at 2.25–2.31 Å
O ×1 at 0.4324 0.5000 0.3040; neighbours 3 Co at 1.92 Å, 3 Li at 2.05–2.07 Å
O ×1 at 0.6927 0.5000 0.0572; neighbours 2 Co at 1.94 Å, 1 Mn at 1.94 Å, 3 Li at 2.09–2.11 Å
Volume 259.0 Å³ per formula unit, formation energy −1351 kcal/mol

---

### Ca2Bi3O8
Space group C2 (No. 5), 26 atoms in the conventional cell
Cell: a = 11.565 Å, b = 6.708 Å, c = 5.773 Å, β = 111.62 °
Ca ×4 at 0.2195 0.5019 0.6463; neighbours 6 O at 2.36–2.49 Å
Bi ×2 at 0.0000 0.0000 0.5000; neighbours 6 O at 2.35–2.38 Å
Bi ×2 at 0.0000 0.7443 0.0000; neighbours 6 O at 2.08–2.14 Å
Bi ×2 at 0.0000 0.2701 0.0000; neighbours 6 O at 2.17–2.42 Å
O ×4 at 0.8995 0.5132 0.0884; neighbours 2 Bi at 2.11–2.17 Å, 1 Ca at 2.41 Å
O ×4 at 0.3901 0.4803 0.0618; neighbours 3 Bi at 2.14–2.42 Å, 1 Ca at 2.49 Å
O ×4 at 0.1229 0.2308 0.3872; neighbours 2 Bi at 2.18–2.35 Å, 2 Ca at 2.36–2.44 Å
O ×4 at 0.1173 0.7666 0.3719; neighbours 2 Bi at 2.08–2.36 Å, 2 Ca at 2.38–2.49 Å
Volume 208.2 Å³ per formula unit, formation energy −493 kcal/mol

---

Crystal structures of ReP3 (±3 kJ/mol)

A) Fm-3m, 53.3 Å³ per formula unit, energy above the lowest 341.6 kJ/mol; a = 5.975 Å
   Re (0.000, 0.000, 0.500): 14 P at 2.59–2.99 Å
   P (0.750, 0.250, 0.250): 4 Re at 2.59 Å
   P (0.500, 0.500, 0.000): 6 Re at 2.99 Å

B) Pnma, 61.2 Å³ per formula unit, energy above the lowest 0.0 kJ/mol; a = 15.339 Å, b = 3.114 Å, c = 5.122 Å
   Re (0.650, 0.250, 0.849): 6 P at 2.35–2.45 Å, 2 Re at 3.11 Å
   P (0.513, 0.250, 0.647): 3 P at 2.19 Å, 1 Re at 2.35 Å
   P (0.882, 0.250, 0.680): 2 P at 2.19–2.22 Å, 2 Re at 2.35 Å
   P (0.793, 0.250, 0.021): 1 P at 2.22 Å, 3 Re at 2.37–2.45 Å

---

Crystal structures of Pb2MnReO6 (±7 meV/atom)

a) C2/m, 129.9 Å³ per formula unit, relative energy 0 meV/atom; a = 9.619 Å, b = 5.698 Å, c = 5.843 Å, β = 125.8 °
   Mn (0.500, 0.500, 0.500): 6 O at 2.15–2.18 Å
   Re (0.000, 0.500, 0.000): 6 O at 1.83–1.98 Å
   Pb (0.253, 0.500, 0.783): 7 O at 2.46–2.91 Å
   O (0.449, 0.241, 0.184): 1 Re at 1.98 Å, 1 Mn at 2.18 Å, 2 Pb at 2.46–2.48 Å
   O (0.772, 0.500, 0.703): 1 Re at 1.83 Å, 1 Mn at 2.15 Å, 3 Pb at 2.70–2.91 Å
b) Imma, 134.7 Å³ per formula unit, relative energy 60 meV/atom; a = 7.086 Å, b = 7.341 Å, c = 10.359 Å
   Mn (0.250, 0.750, 0.250): 6 O at 1.91–2.04 Å
   Re (0.000, 0.000, 0.000): 6 O at 1.89–1.94 Å
   Pb (0.250, 0.250, 0.250): 6 O at 2.57–2.65 Å
   Pb (0.500, 0.500, 0.000): 6 O at 2.56–2.62 Å
   O (0.000, 0.250, 0.060): 2 Re at 1.94 Å, 2 Pb at 2.65 Å
   O (0.500, 0.750, 0.181): 2 Mn at 1.91 Å, 2 Pb at 2.62 Å
   O (0.310, 0.955, 0.376): 1 Re at 1.89 Å, 1 Mn at 2.04 Å, 2 Pb at 2.56 Å
c) Fm-3m, 128.9 Å³ per formula unit, relative energy 47 meV/atom; a = 8.018 Å
   Mn (0.000, 0.000, 0.000): 6 O at 2.11 Å
   Re (0.000, 0.500, 0.000): 6 O at 1.90 Å
   Pb (0.750, 0.750, 0.250): 12 O at 2.84 Å
   O (0.000, 0.000, 0.263): 1 Re at 1.90 Å, 1 Mn at 2.11 Å, 4 Pb at 2.84 Å